Polymorphs of NaBa3Ir2O9 (calculated, ±7 meV/atom)

A) C2/c, 214.3 Å³ per formula unit, relative energy 0 meV/atom; a = 5.843 Å, b = 10.114 Å, c = 14.507 Å, β = 90.7 °
   Ba: 12 O at 2.85–3.07 Å
   Na: 6 O at 2.20 Å
   Ir: 6 O at 1.87–2.04 Å
   O: 1 to 2 Ir at 1.87–2.04 Å, 0 to 1 Na at 2.20 Å, 4 Ba at 2.85–3.07 Å

B) P6_3/mmc, 214.1 Å³ per formula unit, relative energy 0 meV/atom; a = 5.843 Å, c = 14.488 Å
   Ba: 12 O at 2.92–2.99 Å
   Na: 6 O at 2.20 Å
   Ir: 6 O at 1.87–2.04 Å
   O: 1 to 2 Ir at 1.87–2.04 Å, 0 to 1 Na at 2.20 Å, 4 Ba at 2.92–2.99 Å